## Relaxed crystal structure (calculated, from a machine-learned potential, ±0.03 eV/atom)

Al2TeSO9
Space group P2_1/m (No. 11), 26 atoms in the conventional cell
Cell: a = 4.968 Å, b = 9.073 Å, c = 6.766 Å, β = 96.33 °
Al ×4 at 0.7613 0.0698 0.0790; neighbours 6 O at 1.87–1.97 Å
Te ×2 at 0.6817 0.7500 0.1363; neighbours 6 O at 1.89–1.95 Å
S ×2 at 0.0621 0.7500 0.5495; neighbours 4 O at 1.41–1.54 Å
O ×2 at 0.4228 0.7500 0.9012; neighbours 2 Al at 1.89 Å, 1 Te at 1.93 Å
O ×4 at 0.9367 0.8879 0.0601; neighbours 2 Al at 1.88–1.90 Å, 1 Te at 1.89 Å
O ×4 at 0.4940 0.9336 0.1652; neighbours 1 Te at 1.93 Å, 2 Al at 1.95–1.97 Å
O ×2 at 0.2719 0.7500 0.4257; neighbours 1 S at 1.41 Å
O ×2 at 0.7855 0.7500 0.4231; neighbours 1 S at 1.54 Å, 1 Te at 1.95 Å
O ×4 at 0.0498 0.8830 0.6740; neighbours 1 S at 1.48 Å, 1 Al at 1.87 Å
Volume 151.6 Å³ per formula unit, formation energy -2.031 eV/atom